Crystal structures of Na2EuMnO6 (computed, ±1.5 kcal/mol)

1) P1, 120.9 Å³ per formula unit, relative energy 0.0 kcal/mol; a = 5.238 Å, b = 5.526 Å, c = 5.580 Å, α = 96.5 °, β = 116.1 °, γ = 115.8 °
   Na: 7 O at 2.27–2.86 Å
   Eu: 6 O at 2.23–2.36 Å
   Mn: 6 O at 1.74–2.04 Å
   O: 1 Mn at 1.74–2.04 Å, 1 Eu at 2.23–2.36 Å, 2 to 3 Na at 2.27–2.86 Å
2) P1, 124.0 Å³ per formula unit, relative energy 1.1 kcal/mol; a = 7.744 Å, b = 7.911 Å, c = 8.109 Å, α = 89.8 °, β = 87.2 °, γ = 89.7 °
   Na: 7 to 9 O at 2.25–2.98 Å
   Eu: 6 O at 2.16–2.44 Å
   Mn: 6 O at 1.70–2.02 Å
   O: 1 Mn at 1.70–2.02 Å, 1 Eu at 2.16–2.44 Å, 2 to 4 Na at 2.25–2.98 Å

Crystal structures of Na2Fe2C4SO16 (±16 kJ/mol)

A) P1, 310.2 Å³ per formula unit, energy above the lowest 10.3 kJ/mol; a = 9.376 Å, b = 9.411 Å, c = 9.565 Å, α = 61.2 °, β = 61.6 °, γ = 62.5 °
   Na: 6 to 7 O at 2.28–3.03 Å
   Fe: 6 O at 1.85–2.06 Å
   C: 3 O at 1.25–1.33 Å
   S: 4 O at 1.43–1.51 Å
   O: 0 to 1 C at 1.25–1.33 Å, 0 to 1 Fe at 1.85–2.06 Å, 0 to 2 Na at 2.28–3.03 Å, 0 to 1 S at 1.43–1.51 Å
B) P1, 309.0 Å³ per formula unit, energy above the lowest 0.0 kJ/mol; a = 9.320 Å, b = 9.387 Å, c = 9.500 Å, α = 61.9 °, β = 62.3 °, γ = 62.7 °
   Na: 6 to 8 O at 2.29–3.05 Å
   Fe: 6 O at 1.85–2.09 Å
   C: 3 O at 1.25–1.32 Å
   S: 4 O at 1.44–1.51 Å
   O: 0 to 1 C at 1.25–1.32 Å, 0 to 1 Fe at 1.85–2.09 Å, 0 to 2 Na at 2.29–3.05 Å, 0 to 1 S at 1.44–1.51 Å

Crystal structures of Na2Fe2F7 (±7 kJ/mol)

A) Imm2, 140.5 Å³ per formula unit, energy above the lowest 6.0 kJ/mol; a = 7.202 Å, b = 10.415 Å, c = 7.491 Å
   Na: 8 F at 2.22–2.81 Å
   Fe: 6 F at 1.92–2.02 Å
   F: 1 to 2 Fe at 1.92–2.02 Å, 2 to 3 Na at 2.22–2.81 Å
B) Imma, 139.2 Å³ per formula unit, energy above the lowest 0.0 kJ/mol; a = 7.441 Å, b = 10.228 Å, c = 7.314 Å
   Na: 8 F at 2.20–2.89 Å
   Fe: 6 F at 1.91–2.10 Å
   F: 1 to 2 Fe at 1.91–2.10 Å, 2 to 3 Na at 2.20–2.89 Å
C) C2/c, 140.0 Å³ per formula unit, energy above the lowest 3.9 kJ/mol; a = 12.567 Å, b = 7.369 Å, c = 24.539 Å, β = 99.7 °
   Na: 7 to 8 F at 2.15–2.89 Å
   Fe: 6 F at 1.91–2.04 Å
   F: 1 to 2 Fe at 1.91–2.04 Å, 1 to 3 Na at 2.15–2.89 Å

Crystal structures of Na2Fe2O5 (±7 meV/atom)

A) Ima2, 101.6 Å³ per formula unit, relative energy 0 meV/atom; a = 14.406 Å, b = 5.359 Å, c = 5.262 Å
   Na (0.893, 0.977, 0.500): 8 O at 2.30–2.82 Å
   Fe (0.000, 0.000, 0.006): 6 O at 1.86–2.06 Å
   Fe (0.750, 0.074, 0.963): 4 O at 1.73–1.82 Å
   O (0.510, 0.252, 0.260): 2 Fe at 1.86–1.91 Å, 4 Na at 2.40–2.48 Å
   O (0.750, 0.124, 0.621): 2 Fe at 1.82 Å, 2 Na at 2.30 Å
   O (0.859, 0.952, 0.027): 2 Fe at 1.73–2.06 Å, 3 Na at 2.36–2.82 Å

B) Pnma, 101.6 Å³ per formula unit, relative energy 0 meV/atom; a = 5.264 Å, b = 14.388 Å, c = 5.364 Å
   Na (0.009, 0.893, 0.023): 8 O at 2.29–2.81 Å
   Fe (0.500, 0.000, 0.000): 6 O at 1.85–2.05 Å
   Fe (0.452, 0.250, 0.074): 4 O at 1.73–1.82 Å
   O (0.485, 0.859, 0.048): 2 Fe at 1.73–2.05 Å, 3 Na at 2.36–2.81 Å
   O (0.110, 0.250, 0.124): 2 Fe at 1.82 Å, 2 Na at 2.29 Å
   O (0.253, 0.490, 0.243): 2 Fe at 1.85–1.92 Å, 4 Na at 2.40–2.50 Å

Crystal structures of Na2Fe3P3O12

a) P2_1/c, 227.5 Å³ per formula unit, relative energy 27 meV/atom; a = 11.916 Å, b = 4.915 Å, c = 15.777 Å, β = 99.9 °
   Na: 6 O at 2.23–2.43 Å
   Fe: 6 O at 1.95–2.40 Å
   P: 4 O at 1.51–1.57 Å
   O: 1 P at 1.51–1.57 Å, 1 to 2 Fe at 1.95–2.40 Å, 0 to 2 Na at 2.23–2.43 Å
b) Cc, 216.1 Å³ per formula unit, relative energy 0 meV/atom; a = 11.735 Å, b = 12.480 Å, c = 6.482 Å, β = 114.4 °
   Na: 7 to 8 O at 2.29–2.89 Å
   Fe: 6 O at 1.92–2.24 Å
   P: 4 O at 1.52–1.56 Å
   O: 1 P at 1.52–1.56 Å, 1 to 2 Fe at 1.92–2.24 Å, 0 to 2 Na at 2.29–2.89 Å

Crystal structures of Na2FeCPO7 (±8 kJ/mol)

a) P1, 146.4 Å³ per formula unit, relative energy 10.5 kJ/mol; a = 8.217 Å, b = 8.286 Å, c = 8.800 Å, α = 87.7 °, β = 89.5 °, γ = 77.9 °
   Na: 5 to 7 O at 2.21–2.99 Å
   Fe: 6 O at 1.89–2.12 Å
   P: 4 O at 1.52–1.55 Å
   C: 3 O at 1.25–1.31 Å
   O: 0 to 1 C at 1.25–1.31 Å, 0 to 3 Na at 2.21–2.99 Å, 0 to 1 Fe at 1.89–2.12 Å, 0 to 1 P at 1.52–1.55 Å
b) P2_1/c, 146.8 Å³ per formula unit, relative energy 11.7 kJ/mol; a = 5.199 Å, b = 6.430 Å, c = 17.582 Å, β = 92.2 °
   Na: 7 O at 2.24–2.98 Å
   Fe: 6 O at 1.94–2.08 Å
   P: 4 O at 1.52–1.54 Å
   C: 3 O at 1.25–1.31 Å
   O: 0 to 1 C at 1.25–1.31 Å, 1 to 3 Na at 2.24–2.98 Å, 0 to 1 Fe at 1.94–2.08 Å, 0 to 1 P at 1.52–1.54 Å
c) P1, 144.7 Å³ per formula unit, relative energy 11.2 kJ/mol; a = 6.405 Å, b = 10.135 Å, c = 10.230 Å, α = 61.0 °, β = 85.6 °, γ = 85.7 °
   Na: 7 O at 2.21–3.05 Å
   Fe: 6 O at 1.93–2.11 Å
   P: 4 O at 1.52–1.54 Å
   C: 3 O at 1.25–1.30 Å
   O: 0 to 1 C at 1.25–1.30 Å, 1 to 4 Na at 2.21–3.05 Å, 0 to 1 Fe at 1.93–2.11 Å, 0 to 1 P at 1.52–1.54 Å
d) P2_1/m, 148.1 Å³ per formula unit, relative energy 0.0 kJ/mol; a = 5.152 Å, b = 6.487 Å, c = 8.864 Å, β = 91.1 °
   Na: 6 O at 2.23–2.76 Å
   Fe: 6 O at 1.97–2.10 Å
   P: 4 O at 1.53–1.55 Å
   C: 3 O at 1.24–1.31 Å
   O: 0 to 1 C at 1.24–1.31 Å, 1 to 2 Na at 2.23–2.76 Å, 0 to 1 Fe at 1.97–2.10 Å, 0 to 1 P at 1.53–1.55 Å
e) P-1, 145.0 Å³ per formula unit, relative energy 6.2 kJ/mol; a = 5.175 Å, b = 6.430 Å, c = 8.750 Å, α = 85.2 °, β = 89.4 °, γ = 89.4 °
   Na: 7 O at 2.21–2.98 Å
   Fe: 6 O at 1.93–2.10 Å
   P: 4 O at 1.52–1.54 Å
   C: 3 O at 1.25–1.30 Å
   O: 0 to 1 C at 1.25–1.30 Å, 1 to 3 Na at 2.21–2.98 Å, 0 to 1 Fe at 1.93–2.10 Å, 0 to 1 P at 1.52–1.54 Å
f) P2_1/c, 146.6 Å³ per formula unit, relative energy 13.5 kJ/mol; a = 8.821 Å, b = 6.418 Å, c = 10.363 Å, β = 91.2 °
   Na: 6 to 7 O at 2.21–2.87 Å
   Fe: 6 O at 1.94–2.09 Å
   P: 4 O at 1.52–1.54 Å
   C: 3 O at 1.25–1.30 Å
   O: 0 to 1 C at 1.25–1.30 Å, 1 to 3 Na at 2.21–2.87 Å, 0 to 1 Fe at 1.94–2.09 Å, 0 to 1 P at 1.52–1.54 Å